## Li3Fe2C4O12 polymorphs (calculated, ±14 kJ/mol)

A) P1, 233.3 Å³ per formula unit, energy above the lowest 0.0 kJ/mol; a = 5.301 Å, b = 6.039 Å, c = 8.224 Å, α = 86.7 °, β = 75.5 °, γ = 66.5 °
   Li: 4 to 5 O at 1.88–2.38 Å
   Fe: 6 O at 1.93–2.24 Å
   C: 3 O at 1.26–1.32 Å
   O: 1 C at 1.26–1.32 Å, 1 Fe at 1.93–2.24 Å, 0 to 2 Li at 1.88–2.38 Å

B) P2_1, 258.8 Å³ per formula unit, energy above the lowest 23.2 kJ/mol; a = 7.577 Å, b = 9.403 Å, c = 7.680 Å, β = 108.9 °
   Li: 4 to 5 O at 1.85–2.35 Å
   Fe: 5 O at 1.95–2.11 Å
   C: 3 O at 1.25–1.32 Å
   O: 1 C at 1.25–1.32 Å, 0 to 2 Li at 1.85–2.35 Å, 0 to 1 Fe at 1.95–2.11 Å